## Relaxed crystal structure (calculated, from a machine-learned potential, ±0.03 eV per atom)

Ba2LaCl7
Space group P2_1/c (No. 14), 40 atoms in the conventional cell
Cell: a = 6.805 Å, b = 15.685 Å, c = 10.600 Å, β = 90.83 °
Ba ×4; neighbours 10 Cl at 3.13–3.82 Å
Ba ×4; neighbours 10 Cl at 3.12–4.05 Å
La ×4; neighbours 7 Cl at 2.78–2.89 Å
Cl ×4; neighbours 1 La at 2.81 Å, 3 Ba at 3.25–3.82 Å
Cl ×4; neighbours 1 La at 2.84 Å, 3 Ba at 3.21–3.29 Å
Cl ×4; neighbours 1 La at 2.89 Å, 3 Ba at 3.20–3.23 Å
Cl ×4; neighbours 1 La at 2.87 Å, 2 Ba at 3.12 Å
Cl ×4; neighbours 1 La at 2.84 Å, 3 Ba at 3.14–3.21 Å
Cl ×4; neighbours 1 La at 2.83 Å, 3 Ba at 3.16–3.25 Å
Cl ×4; neighbours 1 La at 2.78 Å, 3 Ba at 3.19–4.05 Å
Volume 282.8 Å³ per formula unit, formation energy -28.95 eV per formula unit